# Polymorphs of Rh3Se8 (computed, ±7 kJ/mol)

A) R-3, 209.6 Å³ per formula unit, relative energy 0.0 kJ/mol; a = 8.453 Å, c = 10.163 Å
   Rh (0.167, 0.333, 0.333): 6 Se at 2.48 Å
   Se (0.908, 0.588, 0.208): 1 Se at 2.40 Å, 2 Rh at 2.48 Å
   Se (0.333, 0.667, 0.287): 1 Se at 2.45 Å, 3 Rh at 2.48 Å

B) P2_1/c, 209.1 Å³ per formula unit, relative energy 1.2 kJ/mol; a = 5.931 Å, b = 5.933 Å, c = 13.241 Å, β = 116.1 °
   Rh (0.243, 0.511, 0.749): 6 Se at 2.46–2.51 Å
   Rh (0.000, 0.500, 0.000): 6 Se at 2.48–2.50 Å
   Se (0.308, 0.379, 0.192): 1 Se at 2.42 Å, 3 Rh at 2.50–2.51 Å
   Se (0.806, 0.390, 0.687): 1 Se at 2.42 Å, 2 Rh at 2.46 Å
   Se (0.327, 0.384, 0.941): 1 Se at 2.39 Å, 2 Rh at 2.48 Å
   Se (0.824, 0.383, 0.444): 1 Se at 2.40 Å, 2 Rh at 2.48–2.49 Å


# Polymorphs of Rh3Sn (±7 meV/atom)

a) I4/mmm, 59.4 Å³ per formula unit, energy above the lowest 0 meV/atom; a = 3.972 Å, c = 7.534 Å
   Sn (0.000, 0.000, 0.000): 12 Rh at 2.74–2.81 Å
   Rh (0.000, 0.500, 0.250): 8 Rh at 2.74–2.81 Å, 4 Sn at 2.74 Å
   Rh (0.000, 0.000, 0.500): 8 Rh at 2.74 Å, 4 Sn at 2.81 Å
b) P6_3/mmc, 59.5 Å³ per formula unit, energy above the lowest 5 meV/atom; a = 5.560 Å, c = 4.444 Å
   Sn (0.667, 0.333, 0.250): 12 Rh at 2.76–2.78 Å
   Rh (0.327, 0.164, 0.750): 8 Rh at 2.72–2.83 Å, 4 Sn at 2.76–2.78 Å


# Polymorphs of RhBi (±0.3 kcal/mol)

a) P6_3/mmc, 39.5 Å³ per formula unit, energy above the lowest 15.7 kcal/mol; a = 3.355 Å, c = 8.109 Å
   Bi (0.000, 0.000, 0.000): 6 Rh at 2.80 Å, 6 Bi at 3.35 Å
   Rh (0.333, 0.667, 0.250): 6 Bi at 2.80 Å, 6 Rh at 3.35 Å

b) P6_3/mmc, 40.8 Å³ per formula unit, energy above the lowest 0.0 kcal/mol; a = 4.083 Å, c = 5.645 Å
   Bi (0.333, 0.667, 0.250): 6 Rh at 2.75 Å, 6 Bi at 3.68 Å
   Rh (0.000, 0.000, 0.500): 6 Bi at 2.75 Å, 2 Rh at 2.82 Å


# Polymorphs of RhC (±1.3 kJ/mol)

A) F-43m, 23.5 Å³ per formula unit, relative energy 0.0 kJ/mol; a = 4.545 Å
   Rh (0.500, 0.500, 0.000): 4 C at 1.97 Å, 12 Rh at 3.21 Å
   C (0.250, 0.750, 0.250): 4 Rh at 1.97 Å
B) Fm-3m, 19.9 Å³ per formula unit, relative energy 72.0 kJ/mol; a = 4.301 Å
   Rh (0.000, 0.000, 0.000): 6 C at 2.15 Å, 12 Rh at 3.04 Å
   C (0.500, 0.500, 0.500): 6 Rh at 2.15 Å